Mixtures of solids and their lowest-energy products at 0 K (calculated)

Er2Se3 + Yb2Se3: no products of lower energy found

Dy2O3 + 2 Tm = 2 Dy + Tm2O3
Formation energies (kcal/mol): Dy2O3 −447; Tm 0; Dy 0; Tm2O3 −454.
ΔE = 2×(0) + 1×(−454) − 1×(−447) − 2×(0) = −7 ± 3 kcal/mol

YBr3 + Zn: no products of lower energy found


2 Ga2O3 + 5 Cr -> CrGa4 + 2 Cr2O3   -34 ± 7 kcal/mol
3 MoO2 + 3 K2O -> Mo + K2MoO4 + K4MoO5   -150 ± 8 kcal/mol
IrF3 + HoF3: no products of lower energy found
PuO2 + Re2O7: no products of lower energy found
Sr3N2 + DyN: no products of lower energy found
CdI2 + MnI2: no products of lower energy found


P2O5 + Al2O3 → 2 AlPO4
Formation energies (kcal/mol): P2O5 -363.7; Al2O3 -402.7; AlPO4 -417.4.
ΔE = 2×(-417.4) − 1×(-363.7) − 1×(-402.7) ≈ -68 ± 5 kcal/mol

BeI2 + SnI4: no products of lower energy found

InBr3 + Nd → In + NdBr3
Formation energies (kcal/mol): InBr3 -91; Nd 0; In 0; NdBr3 -201.
ΔE = 1×(0) + 1×(-201) − 1×(-91) − 1×(0) = -110 ± 2 kcal/mol

2 GeF2 + 2 TlF3 → GeF4 + Tl2GeF6
Formation energies (kcal/mol): GeF2 -150; TlF3 -175; GeF4 -295; Tl2GeF6 -496.
ΔE = 1×(-295) + 1×(-496) − 2×(-150) − 2×(-175) = -141 ± 2 kcal/mol

ZnF2 + PrF3: no products of lower energy found

GeI4 + SbI3: no products of lower energy found

Rh2S3 + Co2S3: no products of lower energy found

SnO2 + MoO2: no products of lower energy found